Relaxed crystal structures (computed, machine-learned potential, ±5 kJ/mol per atom)

Na3ZrSi6O18
Space group P1 (No. 1), 28 atoms in the conventional cell
Cell: a = 7.290 Å, b = 7.450 Å, c = 7.485 Å, α = 97.87 °, β = 101.40 °, γ = 91.85 °
Na ×1 at 0.5017 0.9881 0.9942; neighbours 7 O at 2.38–2.88 Å
Na ×1 at 0.9938 0.4864 0.9909; neighbours 6 O at 2.32–2.47 Å
Na ×1 at 0.1784 0.1802 0.6326; neighbours 6 O at 2.31–2.86 Å
Zr ×1 at 0.9923 0.9926 0.9948; neighbours 6 O at 2.03–2.14 Å
Si ×1 at 0.6368 0.6522 0.7282; neighbours 4 O at 1.58–1.67 Å
Si ×1 at 0.2307 0.7464 0.6969; neighbours 4 O at 1.59–1.68 Å
Si ×1 at 0.7151 0.2493 0.6939; neighbours 4 O at 1.61–1.64 Å
Si ×1 at 0.2585 0.7258 0.2820; neighbours 4 O at 1.59–1.66 Å
Si ×1 at 0.7552 0.2418 0.2864; neighbours 4 O at 1.59–1.67 Å
Si ×1 at 0.3494 0.3179 0.2819; neighbours 4 O at 1.60–1.64 Å
O ×1 at 0.8882 0.1858 0.8360; neighbours 1 Si at 1.61 Å, 1 Zr at 2.06 Å, 2 Na at 2.40–2.84 Å
O ×1 at 0.0923 0.7810 0.1310; neighbours 1 Si at 1.59 Å, 1 Zr at 2.07 Å, 1 Na at 2.32 Å
O ×1 at 0.8111 0.0656 0.1696; neighbours 1 Si at 1.59 Å, 1 Zr at 2.07 Å, 1 Na at 2.38 Å
O ×1 at 0.1924 0.1715 0.1595; neighbours 1 Si at 1.60 Å, 1 Zr at 2.03 Å
O ×1 at 0.7855 0.8109 0.8293; neighbours 1 Si at 1.58 Å, 1 Zr at 2.08 Å, 1 Na at 2.88 Å
O ×1 at 0.1764 0.9273 0.8081; neighbours 1 Si at 1.59 Å, 1 Zr at 2.14 Å, 2 Na at 2.44–2.49 Å
O ×1 at 0.5406 0.2761 0.2039; neighbours 2 Si at 1.61–1.64 Å, 1 Na at 2.45 Å
O ×1 at 0.8982 0.4052 0.2480; neighbours 1 Si at 1.67 Å, 1 Na at 2.32 Å
O ×1 at 0.3870 0.3346 0.5043; neighbours 1 Si at 1.62 Å, 1 Na at 2.31 Å
O ×1 at 0.4380 0.6949 0.7902; neighbours 2 Si at 1.62–1.63 Å, 1 Na at 2.46 Å
O ×1 at 0.7932 0.2394 0.5039; neighbours 2 Si at 1.60–1.63 Å, 1 Na at 2.85 Å
O ×1 at 0.2892 0.5150 0.2246; neighbours 2 Si at 1.61–1.63 Å, 1 Na at 2.47 Å
O ×1 at 0.1155 0.5561 0.7247; neighbours 1 Si at 1.68 Å, 2 Na at 2.45–2.86 Å
O ×1 at 0.6145 0.6490 0.5020; neighbours 1 Si at 1.67 Å
O ×1 at 0.7044 0.4608 0.7831; neighbours 2 Si at 1.60–1.64 Å, 1 Na at 2.35 Å
O ×1 at 0.2110 0.7681 0.4846; neighbours 2 Si at 1.60 Å
O ×1 at 0.5193 0.1304 0.6772; neighbours 1 Si at 1.63 Å, 2 Na at 2.49–2.75 Å
O ×1 at 0.4313 0.8625 0.2532; neighbours 1 Si at 1.66 Å, 1 Na at 2.40 Å
Volume 394.0 Å³ per formula unit, formation energy −6731 kJ/mol

Mo3WTe2Se2S4
Space group P3m1 (No. 156), 12 atoms in the conventional cell
Cell: a = 3.267 Å, c = 34.378 Å
Te ×1 at 0.3333 0.6667 0.7119; neighbours 3 Mo at 2.67 Å, 6 Te at 3.27 Å
Te ×1 at 0.3333 0.6667 0.6015; neighbours 3 Mo at 2.68 Å, 6 Te at 3.27 Å
Mo ×1 at 0.3333 0.6667 0.0998; neighbours 6 S at 2.43 Å
Mo ×1 at 0.3333 0.6667 0.4642; neighbours 6 S at 2.43 Å
Mo ×1 at 0.6667 0.3333 0.6568; neighbours 6 Te at 2.67 Å, 6 Mo at 3.27 Å
W ×1 at 0.6667 0.3333 0.2822; neighbours 6 Se at 2.52 Å
Se ×1 at 0.3333 0.6667 0.3309; neighbours 3 W at 2.52 Å
Se ×1 at 0.3333 0.6667 0.2335; neighbours 3 W at 2.52 Å
S ×1 at 0.6667 0.3333 0.0554; neighbours 3 Mo at 2.43 Å
S ×1 at 0.6667 0.3333 0.4198; neighbours 3 Mo at 2.43 Å
S ×1 at 0.6667 0.3333 0.1442; neighbours 3 Mo at 2.43 Å
S ×1 at 0.6667 0.3333 0.5086; neighbours 3 Mo at 2.43 Å
Volume 317.7 Å³ per formula unit, formation energy −750 kJ/mol

Na2GaGeP3O12
Space group Cc (No. 9), 76 atoms in the conventional cell
Cell: a = 14.596 Å, b = 8.390 Å, c = 8.569 Å, β = 124.10 °
Na ×4 at 0.0057 0.6071 0.7541; neighbours 8 O at 2.28–2.54 Å
Na ×4 at 0.7504 0.7456 0.4931; neighbours 6 O at 2.34–2.51 Å
Ga ×4 at 0.1033 0.2474 0.0613; neighbours 6 O at 1.86–1.98 Å
Ge ×4 at 0.8971 0.7531 0.9394; neighbours 6 O at 1.83–1.92 Å
P ×4 at 0.1451 0.3856 0.7444; neighbours 4 O at 1.50–1.56 Å
P ×4 at 0.9972 0.9609 0.7511; neighbours 4 O at 1.49–1.56 Å
P ×4 at 0.8583 0.3929 0.7593; neighbours 4 O at 1.50–1.55 Å
O ×4 at 0.1254 0.3658 0.8979; neighbours 1 P at 1.50 Å, 1 Ga at 1.89 Å, 1 Na at 2.50 Å
O ×4 at 0.0623 0.0579 0.9263; neighbours 1 P at 1.49 Å, 1 Ga at 1.86 Å
O ×4 at 0.9547 0.3316 0.9469; neighbours 1 P at 1.51 Å, 1 Ga at 1.94 Å, 1 Na at 2.36 Å
O ×4 at 0.8775 0.6310 0.1000; neighbours 1 P at 1.55 Å, 1 Ge at 1.86 Å, 1 Na at 2.54 Å
O ×4 at 0.9271 0.9394 0.0705; neighbours 1 P at 1.54 Å, 1 Ge at 1.83 Å
O ×4 at 0.0456 0.6833 0.0552; neighbours 1 P at 1.56 Å, 1 Ge at 1.90 Å, 1 Na at 2.39 Å
O ×4 at 0.7546 0.6801 0.2234; neighbours 1 P at 1.50 Å, 1 Ga at 1.92 Å, 1 Na at 2.41 Å
O ×4 at 0.0776 0.1507 0.2446; neighbours 1 P at 1.53 Å, 1 Ga at 1.98 Å, 2 Na at 2.31–2.35 Å
O ×4 at 0.1554 0.4355 0.2305; neighbours 1 P at 1.52 Å, 1 Ga at 1.98 Å, 2 Na at 2.33–2.45 Å
O ×4 at 0.2463 0.2977 0.7779; neighbours 1 P at 1.53 Å, 1 Ge at 1.87 Å, 1 Na at 2.51 Å
O ×4 at 0.9111 0.8544 0.7555; neighbours 1 P at 1.56 Å, 1 Ge at 1.90 Å, 2 Na at 2.34–2.50 Å
O ×4 at 0.8552 0.5773 0.7685; neighbours 1 P at 1.55 Å, 1 Ge at 1.92 Å, 2 Na at 2.28–2.42 Å
Volume 217.2 Å³ per formula unit, formation energy −4441 kJ/mol

Mg5Si6
Space group Cm (No. 8), 44 atoms in the conventional cell
Cell: a = 29.956 Å, b = 3.970 Å, c = 6.909 Å, β = 101.81 °
Mg ×2 at 0.8023 0.5000 0.2011; neighbours 5 Si at 2.74–2.85 Å, 6 Mg at 3.11–3.29 Å
Mg ×2 at 0.5613 0.0000 0.3613; neighbours 4 Si at 2.67–2.81 Å, 8 Mg at 3.15–3.29 Å
Mg ×2 at 0.9861 0.0000 0.4619; neighbours 8 Si at 2.77–3.11 Å, 4 Mg at 3.18–3.51 Å
Mg ×2 at 0.6348 0.5000 0.2433; neighbours 8 Si at 2.79–3.11 Å, 4 Mg at 3.19–3.30 Å
Mg ×2 at 0.7247 0.0000 0.3156; neighbours 6 Si at 2.80–3.01 Å, 5 Mg at 3.27–3.51 Å
Mg ×2 at 0.9098 0.0000 0.9527; neighbours 7 Si at 2.65–2.98 Å, 2 Mg at 2.99–3.11 Å
Mg ×2 at 0.5152 0.5000 0.9951; neighbours 8 Si at 2.74–3.02 Å, 5 Mg at 3.11–3.51 Å
Mg ×2 at 0.5964 0.5000 0.7142; neighbours 8 Si at 2.80–2.94 Å, 4 Mg at 3.15–3.41 Å
Mg ×2 at 0.7676 0.0000 0.8570; neighbours 8 Si at 2.83–3.00 Å, 3 Mg at 3.11 Å
Mg ×2 at 0.8378 0.0000 0.5816; neighbours 5 Si at 2.58–2.75 Å, 5 Mg at 2.99–3.51 Å
Si ×2 at 0.8346 0.5000 0.8533; neighbours 1 Si at 2.45 Å, 7 Mg at 2.75–2.98 Å
Si ×2 at 0.7743 0.5000 0.5542; neighbours 2 Si at 2.38–2.45 Å, 7 Mg at 2.73–2.92 Å
Si ×2 at 0.5853 0.0000 0.0094; neighbours 2 Si at 2.37 Å, 7 Mg at 2.67–2.91 Å
Si ×2 at 0.5301 0.0000 0.7083; neighbours 2 Si at 2.38–2.40 Å, 7 Mg at 2.75–2.90 Å
Si ×2 at 0.8722 0.0000 0.2685; neighbours 2 Si at 2.43 Å, 4 Mg at 2.58–2.85 Å
Si ×2 at 0.7089 0.5000 0.0018; neighbours 3 Si at 2.47 Å, 6 Mg at 2.85–3.04 Å
Si ×2 at 0.6529 0.0000 0.5630; neighbours 3 Si at 2.45–2.53 Å, 6 Mg at 2.81–3.01 Å
Si ×2 at 0.9719 0.5000 0.1590; neighbours 1 Si at 2.44 Å, 7 Mg at 2.74–2.89 Å
Si ×2 at 0.9172 0.5000 0.3773; neighbours 4 Si at 2.43–2.56 Å, 2 Mg at 2.84 Å
Si ×2 at 0.7011 0.5000 0.6366; neighbours 4 Si at 2.38–2.49 Å, 3 Mg at 3.00–3.02 Å
Si ×2 at 0.6591 0.0000 0.9333; neighbours 4 Si at 2.37–2.53 Å, 5 Mg at 2.93–3.11 Å
Si ×2 at 0.9522 0.5000 0.7479; neighbours 2 Si at 2.40–2.56 Å, 6 Mg at 2.88–3.11 Å
Volume 201.1 Å³ per formula unit, formation energy 91 kJ/mol

Li4Co2Ti3V3O16
Space group P1 (No. 1), 28 atoms in the conventional cell
Cell: a = 5.818 Å, b = 5.822 Å, c = 9.660 Å, α = 89.53 °, β = 89.77 °, γ = 60.16 °
Li ×1 at 0.6591 0.6880 0.0992; neighbours 4 O at 1.94–2.01 Å
Li ×1 at 0.9900 0.9826 0.0074; neighbours 4 O at 1.78–1.98 Å
Li ×1 at 0.0226 0.0036 0.5040; neighbours 4 O at 1.77–1.97 Å
Li ×1 at 0.3290 0.3203 0.6009; neighbours 4 O at 1.93–1.99 Å
Ti ×1 at 0.8546 0.7923 0.7778; neighbours 6 O at 1.83–2.12 Å, 1 Ti at 2.89 Å
Ti ×1 at 0.7816 0.3353 0.7770; neighbours 6 O at 1.78–2.31 Å, 1 V at 2.89 Å, 1 Ti at 2.89 Å
Ti ×1 at 0.6703 0.1359 0.2971; neighbours 6 O at 1.82–2.26 Å, 1 V at 2.90 Å
V ×1 at 0.3258 0.8611 0.7969; neighbours 6 O at 1.71–2.15 Å, 1 Ti at 2.89 Å
V ×1 at 0.1379 0.2168 0.2794; neighbours 6 O at 1.74–2.08 Å, 1 Ti at 2.90 Å
V ×1 at 0.2106 0.6720 0.2835; neighbours 6 O at 1.72–2.16 Å
Co ×1 at 0.6629 0.6674 0.5070; neighbours 6 O at 2.05–2.23 Å
Co ×1 at 0.3434 0.3298 0.0071; neighbours 6 O at 2.03–2.23 Å
O ×1 at 0.8581 0.8345 0.3982; neighbours 1 Ti at 1.82 Å, 1 Li at 1.97 Å, 1 V at 2.10 Å, 1 Co at 2.10 Å
O ×1 at 0.9703 0.4968 0.6704; neighbours 2 Ti at 1.83–2.04 Å, 1 Li at 1.93 Å, 1 Co at 2.21 Å
O ×1 at 0.6716 0.6507 0.8923; neighbours 2 Ti at 1.97 Å, 1 V at 1.99 Å, 1 Li at 2.01 Å
O ×1 at 0.9998 0.9955 0.6864; neighbours 1 Li at 1.77 Å, 2 Ti at 1.95 Å, 1 V at 1.97 Å
O ×1 at 0.9970 0.0146 0.1897; neighbours 1 Li at 1.78 Å, 2 V at 1.95–1.96 Å, 1 Ti at 1.96 Å
O ×1 at 0.8360 0.3228 0.3959; neighbours 1 V at 1.91 Å, 1 Li at 1.92 Å, 1 Ti at 2.02 Å, 1 Co at 2.05 Å
O ×1 at 0.5216 0.9560 0.6696; neighbours 1 V at 1.93 Å, 1 Li at 1.95 Å, 1 Ti at 1.98 Å, 1 Co at 2.15 Å
O ×1 at 0.4985 0.5144 0.6697; neighbours 1 Ti at 1.78 Å, 1 Li at 1.95 Å, 1 V at 2.15 Å, 1 Co at 2.23 Å
O ×1 at 0.6833 0.1447 0.8958; neighbours 2 Ti at 1.87–2.12 Å, 1 Li at 1.89 Å, 1 Co at 2.03 Å
O ×1 at 0.3233 0.8624 0.3903; neighbours 2 V at 1.86–2.08 Å, 1 Li at 1.87 Å, 1 Co at 2.06 Å
O ×1 at 0.4689 0.5125 0.1690; neighbours 1 V at 1.72 Å, 1 Li at 1.96 Å, 1 Co at 2.22 Å, 1 Ti at 2.26 Å
O ×1 at 0.4873 0.0478 0.1678; neighbours 1 Ti at 1.88 Å, 1 Li at 1.94 Å, 1 V at 2.07 Å, 1 Co at 2.10 Å
O ×1 at 0.3349 0.3455 0.3951; neighbours 1 Ti at 1.96 Å, 2 V at 1.98–2.00 Å, 1 Li at 1.99 Å
O ×1 at 0.1610 0.6735 0.8959; neighbours 1 Li at 1.91 Å, 1 Ti at 1.93 Å, 1 V at 2.01 Å, 1 Co at 2.04 Å
O ×1 at 0.0270 0.4886 0.1688; neighbours 2 V at 1.74–2.16 Å, 1 Li at 1.98 Å, 1 Co at 2.23 Å
O ×1 at 0.1736 0.1349 0.9002; neighbours 1 V at 1.71 Å, 1 Li at 1.98 Å, 1 Co at 2.11 Å, 1 Ti at 2.31 Å
Volume 283.8 Å³ per formula unit, formation energy −6892 kJ/mol

LiFeSiO4
Space group Pna2_1 (No. 33), 28 atoms in the conventional cell
Cell: a = 10.205 Å, b = 6.645 Å, c = 4.985 Å
Li ×4 at 0.8496 0.0043 0.2444; neighbours 4 O at 1.97–2.02 Å
Fe ×4 at 0.8303 0.5056 0.2469; neighbours 4 O at 1.87–1.88 Å
Si ×4 at 0.9087 0.2629 0.7493; neighbours 4 O at 1.62 Å
O ×4 at 0.9355 0.7342 0.1860; neighbours 1 Si at 1.62 Å, 1 Fe at 1.88 Å, 1 Li at 2.02 Å
O ×4 at 0.8816 0.2704 0.0714; neighbours 1 Si at 1.63 Å, 1 Fe at 1.87 Å, 1 Li at 1.99 Å
O ×4 at 0.8418 0.0585 0.6327; neighbours 1 Si at 1.63 Å, 1 Fe at 1.88 Å, 1 Li at 1.97 Å
O ×4 at 0.8331 0.4540 0.6152; neighbours 1 Si at 1.63 Å, 1 Fe at 1.87 Å, 1 Li at 2.00 Å
Volume 84.5 Å³ per formula unit, formation energy −1663 kJ/mol

Ca2CdGa
Space group Fm-3m (No. 225), 16 atoms in the conventional cell
Cell: a = 7.459 Å
Ca ×8 at 0.7500 0.7500 0.2500; neighbours 4 Cd at 3.23 Å, 4 Ga at 3.23 Å, 6 Ca at 3.73 Å
Cd ×4 at 0.0000 0.0000 0.0000; neighbours 8 Ca at 3.23 Å
Ga ×4 at 0.5000 0.5000 0.5000; neighbours 8 Ca at 3.23 Å
Volume 103.8 Å³ per formula unit, formation energy −141 kJ/mol
Same arrangement of atoms: Ac2CdHg, MgLa2Zn, LiSc2Au, MgAc2Pb

NaLa4N2I7
Space group Pna2_1 (No. 33), 56 atoms in the conventional cell
Cell: a = 13.955 Å, b = 10.914 Å, c = 12.031 Å
Na ×4 at 0.0903 0.5494 0.7549; neighbours 6 I at 3.00–3.41 Å
La ×4 at 0.1071 0.0909 0.8147; neighbours 2 N at 2.34 Å, 5 I at 3.16–3.94 Å
La ×4 at 0.5883 0.6260 0.0751; neighbours 2 N at 2.35–2.38 Å, 6 I at 3.24–3.74 Å
La ×4 at 0.9107 0.1158 0.0504; neighbours 2 N at 2.32–2.36 Å, 6 I at 3.19–3.95 Å
La ×4 at 0.4107 0.6249 0.8113; neighbours 2 N at 2.37 Å, 7 I at 3.23–4.13 Å
I ×4 at 0.2438 0.5818 0.5360; neighbours 4 La at 3.30–4.08 Å, 1 Na at 3.41 Å
I ×4 at 0.0331 0.6834 0.2919; neighbours 1 Na at 3.10 Å, 3 La at 3.16–3.89 Å
I ×4 at 0.9782 0.6451 0.9614; neighbours 1 Na at 3.12 Å, 2 La at 3.23 Å
I ×4 at 0.4427 0.8302 0.6105; neighbours 1 Na at 3.00 Å, 2 La at 3.19–3.32 Å
I ×4 at 0.2593 0.3953 0.8228; neighbours 1 Na at 3.01 Å, 4 La at 3.28–3.94 Å
I ×4 at 0.2682 0.6267 0.0791; neighbours 4 La at 3.33–3.79 Å
I ×4 at 0.2020 0.8101 0.7997; neighbours 1 Na at 3.29 Å, 5 La at 3.34–4.13 Å
N ×4 at 0.0037 0.9943 0.6874; neighbours 4 La at 2.35 Å
N ×4 at 0.9955 0.0099 0.4385; neighbours 4 La at 2.32–2.38 Å
Volume 458.1 Å³ per formula unit, formation energy −2361 kJ/mol